Reaction energies between solids at 0 K (computed)

YBr3 + NdF3 → YF3 + NdBr3   -10 ± 1.3 kcal/mol
2 Y2O3 + 3 ZrCl4 → 4 YCl3 + 3 ZrO2   -133 ± 10 kcal/mol
LaF3 + NdCl3 → LaCl3 + NdF3   -3 ± 1.3 kcal/mol
6 AgBr + Y2Te3 → 3 Ag2Te + 2 YBr3   -94 ± 12 kcal/mol
BaS + ZnF2 → BaF2 + ZnS   -41 ± 3 kcal/mol
K2S + BaBr2 → 2 KBr + BaS   -33 ± 3 kcal/mol
3 ZnO + Lu2S3 → 3 ZnS + Lu2O3   -81 ± 6 kcal/mol
3 AgF + LaI3 → 3 AgI + LaF3   -150 ± 1.7 kcal/mol
2 RbBr + SrSe → Rb2Se + SrBr2   39 ± 4 kcal/mol
4 ScN + 3 HfS2 → 2 Sc2S3 + Hf3N4   -32 ± 13 kcal/mol

2 Lu2O3 + 3 HfSe2 ⟶ 2 Lu2Se3 + 3 HfO2   -58 ± 13 kcal/mol
3 Cs2Se + 2 GdBr3 ⟶ 6 CsBr + Gd2Se3   -168 ± 12 kcal/mol

3 Li2S + 2 LuCl3 → 6 LiCl + Lu2S3   -81 ± 9 kcal/mol
6 AgF + Nd2Se3 → 3 Ag2Se + 2 NdF3   -295 ± 12 kcal/mol
3 ZnF2 + Sc2Se3 → 3 ZnSe + 2 ScF3   -137 ± 10 kcal/mol
2 Na3N + Sc2Se3 → 3 Na2Se + 2 ScN   -271 ± 10 kcal/mol
Ca3N2 + 3 CdO → 3 CaO + Cd3N2   -120 ± 9 kcal/mol
2 KF + Rb2S → K2S + 2 RbF   2 ± 4 kcal/mol
3 CdO + Gd2S3 → 3 CdS + Gd2O3   -90 ± 6 kcal/mol
Rb2Se + 2 AgF → 2 RbF + Ag2Se   -92 ± 5 kcal/mol
AlF3 + NdN → AlN + NdF3   -46 ± 5 kcal/mol
3 MgTe + 2 ScCl3 → 3 MgCl2 + Sc2Te3   -23 ± 10 kcal/mol